Relaxed crystal structures (computed, ±1.2 kcal/mol per atom)

### FeTi2S4
Space group C2/m (No. 12), 14 atoms in the conventional cell
Cell: a = 12.921 Å, b = 3.394 Å, c = 5.919 Å, β = 117.06 °
Ti ×4 at 0.7545 0.5000 0.7701; neighbours 6 S at 2.41–2.49 Å
Fe ×2 at 0.0000 0.0000 0.5000; neighbours 6 S at 2.40–2.45 Å
S ×4 at 0.8807 0.0000 0.0494; neighbours 1 Fe at 2.40 Å, 3 Ti at 2.41 Å
S ×4 at 0.8724 0.5000 0.5384; neighbours 2 Fe at 2.45 Å, 3 Ti at 2.47–2.49 Å
Volume 115.6 Å³ per formula unit, formation energy -207 kcal/mol

---

### Na3NdCl6
Space group Fm-3m (No. 225), 40 atoms in the conventional cell
Cell: a = 10.630 Å
Na ×8 at 0.2500 0.7500 0.2500
Na ×4 at 0.0000 0.0000 0.5000; neighbours 6 Cl at 2.64 Å
Nd ×4 at 0.0000 0.0000 0.0000; neighbours 6 Cl at 2.67 Å
Cl ×24 at 0.7514 0.0000 0.5000; neighbours 1 Na at 2.64 Å, 1 Nd at 2.67 Å
Volume 300.3 Å³ per formula unit, formation energy -495 kcal/mol
Same arrangement of atoms: Li3IrF6, Na3ScBr6, Na3InBr6, Na3AsCl6

---

### Mo4Ru
Space group Fmmm (No. 69), 20 atoms in the conventional cell
Cell: a = 3.138 Å, b = 4.415 Å, c = 21.877 Å
Mo ×8 at 0.0000 0.0000 0.4023; neighbours 4 Ru at 2.65–3.07 Å, 10 Mo at 2.71–3.14 Å
Mo ×8 at 0.5000 0.0000 0.3010; neighbours 14 Mo at 2.71–3.14 Å
Ru ×4 at 0.5000 0.5000 0.0000; neighbours 8 Mo at 2.65–3.07 Å, 6 Ru at 2.71–3.14 Å
Volume 75.8 Å³ per formula unit, formation energy 11 kcal/mol